# Relaxed crystal structures (calculated, ±0.03 eV per atom)

CaClO
Space group P6_3mc (No. 186), 6 atoms in the conventional cell
Cell: a = 3.982 Å, c = 9.077 Å
Ca ×2 at 0.3333 0.6667 0.1865; neighbours 3 O at 2.34 Å, 4 Cl at 2.81–2.88 Å
Cl ×2 at 0.3333 0.6667 0.4961; neighbours 4 Ca at 2.81–2.88 Å
O ×2 at 0.0000 0.0000 0.7344; neighbours 3 Ca at 2.34 Å
Volume 62.3 Å³ per formula unit, formation energy -6.50 eV per formula unit

---

Ca3Cl2O6
Space group P-1 (No. 2), 11 atoms in the conventional cell
Cell: a = 5.455 Å, b = 5.628 Å, c = 6.795 Å, α = 66.20 °, β = 86.90 °, γ = 81.19 °
Ca ×1 at 0.0000 0.5000 0.5000; neighbours 6 O at 2.32–2.44 Å, 2 Cl at 3.12 Å
Ca ×2 at 0.0913 0.8025 0.8361; neighbours 6 O at 2.27–2.48 Å, 3 Cl at 3.10–3.55 Å
Cl ×2 at 0.4381 0.3147 0.8282; neighbours 1 O at 1.69 Å, 4 Ca at 3.10–3.55 Å
O ×2 at 0.1113 0.9138 0.4758; neighbours 1 O at 1.54 Å, 3 Ca at 2.27–2.44 Å
O ×2 at 0.1672 0.1946 0.8522; neighbours 1 Cl at 1.69 Å, 3 Ca at 2.35–2.48 Å
O ×2 at 0.1704 0.4848 0.1848; neighbours 3 Ca at 2.32–2.36 Å
Volume 188.6 Å³ per formula unit, formation energy -17.17 eV per formula unit

---

CaCl2O4
Space group Ccce (No. 68), 28 atoms in the conventional cell, origin choice 2
Cell: a = 5.708 Å, b = 12.358 Å, c = 5.678 Å
Ca ×4 at 0.0000 0.7500 0.2500; neighbours 8 O at 2.46 Å, 8 Cl at 3.54 Å
Cl ×8 at 0.0000 0.5788 0.7500; neighbours 2 O at 1.57 Å, 4 Ca at 3.54 Å
O ×16 at 0.8393 0.6511 0.9091; neighbours 1 Cl at 1.57 Å, 2 Ca at 2.46 Å
Volume 100.1 Å³ per formula unit, formation energy -6.97 eV per formula unit

* * *

# Relaxed crystal structures (±0.7 kcal/mol per atom)

### CaCl2O6
Space group Fdd2 (No. 43), 72 atoms in the conventional cell
Cell: a = 11.302 Å, b = 11.908 Å, c = 7.141 Å
Ca ×8 at 0.7500 0.2500 0.9972
Cl ×16 at 0.3054 0.4806 0.8121
O ×16 at 0.2041 0.0549 0.3701
O ×16 at 0.3761 0.4636 0.9819
O ×16 at 0.2491 0.3717 0.7683
Volume 120.1 Å³ per formula unit, formation energy -178 kcal/mol

---

### Rb12CaCl4O4
Space group P1 (No. 1), 21 atoms in the conventional cell
Cell: a = 7.645 Å, b = 7.687 Å, c = 13.160 Å, α = 85.89 °, β = 75.49 °, γ = 87.73 °
Rb ×1 at 0.6827 0.0102 0.8378
Rb ×1 at 0.6814 0.7682 0.4123
Rb ×1 at 0.8134 0.8079 0.0956
Rb ×1 at 0.3275 0.7503 0.1000
Rb ×1 at 0.2119 0.7199 0.4520
Rb ×1 at 0.1782 0.6127 0.8418
Rb ×1 at 0.9853 0.4377 0.2676
Rb ×1 at 0.7694 0.3358 0.0343
Rb ×1 at 0.6698 0.2009 0.4714
Rb ×1 at 0.2623 0.2230 0.0094
Rb ×1 at 0.1646 0.1948 0.5508
Rb ×1 at 0.4082 0.1318 0.2495
Ca ×1 at 0.7786 0.5399 0.6324
Cl ×1 at 0.8470 0.8894 0.6041
Cl ×1 at 0.4332 0.5034 0.6130
Cl ×1 at 0.5442 0.5233 0.2555
Cl ×1 at 0.0004 0.0148 0.2431
O ×1 at 0.5601 0.0378 0.0417
O ×1 at 0.4208 0.0008 0.4312
O ×1 at 0.0801 0.5334 0.0521
O ×1 at 0.9228 0.4640 0.4888
Volume 746.7 Å³ per formula unit, formation energy -714 kcal/mol

---

### Rb12CaCl4O4
Space group P1 (No. 1), 21 atoms in the conventional cell
Cell: a = 7.465 Å, b = 8.862 Å, c = 11.208 Å, α = 84.36 °, β = 89.30 °, γ = 89.25 °
Rb ×1 at 0.0077 0.4396 0.7416
Rb ×1 at 0.2320 0.7617 0.5569
Rb ×1 at 0.2247 0.7622 0.9580
Rb ×1 at 0.3699 0.2324 0.0127
Rb ×1 at 0.3667 0.2280 0.4242
Rb ×1 at 0.5148 0.0002 0.7397
Rb ×1 at 0.6430 0.8947 0.2501
Rb ×1 at 0.6727 0.6795 0.9961
Rb ×1 at 0.6751 0.6797 0.5348
Rb ×1 at 0.8521 0.0359 0.9791
Rb ×1 at 0.8571 0.0385 0.4981
Rb ×1 at 0.9378 0.5176 0.2753
Ca ×1 at 0.1190 0.8476 0.2502
Cl ×1 at 0.9051 0.8067 0.7544
Cl ×1 at 0.4237 0.5422 0.7847
Cl ×1 at 0.3897 0.5961 0.2643
Cl ×1 at 0.0587 0.1626 0.2266
O ×1 at 0.9545 0.7774 0.1142
O ×1 at 0.9617 0.7773 0.4030
O ×1 at 0.4982 0.9611 0.9963
O ×1 at 0.5024 0.9591 0.4894
Volume 737.8 Å³ per formula unit, formation energy -733 kcal/mol

---

### Ca19Si6S6Cl2O48
Space group P1 (No. 1), 81 atoms in the conventional cell
Cell: a = 9.466 Å, b = 9.492 Å, c = 13.683 Å, α = 89.41 °, β = 89.92 °, γ = 60.28 °
Ca: neighbours 6 to 9 O at 2.20–3.08 Å, 0 to 2 Cl at 2.90–3.38 Å
Si: neighbours 4 O at 1.60–1.65 Å
S: neighbours 4 O at 1.46–1.49 Å
Cl: neighbours 6 Ca at 2.90–3.38 Å
O: neighbours 0 to 1 Si at 1.60–1.65 Å, 1 to 4 Ca at 2.20–3.08 Å, 0 to 1 S at 1.46–1.49 Å
Volume 1067.7 Å³ per formula unit, formation energy -5554 kcal/mol

---

### Ca10Si3S3Cl2O24
Space group P-6 (No. 174), 42 atoms in the conventional cell
Cell: a = 9.668 Å, c = 6.728 Å
Ca ×2 at 0.3333 0.6667 0.2252
Ca ×2 at 0.0000 0.0000 0.7677
Ca ×3 at 0.3992 0.3143 0.0000
Ca ×3 at 0.9158 0.3339 0.5000
Si ×3 at 0.2668 0.9639 0.0000
S ×3 at 0.0869 0.7186 0.5000
Cl ×2 at 0.6667 0.3333 0.2564
O ×3 at 0.0722 0.8644 0.0000
O ×3 at 0.2647 0.7996 0.5000
O ×6 at 0.3170 0.0782 0.1965
O ×6 at 0.0300 0.6143 0.6754
O ×3 at 0.3488 0.8526 0.0000
O ×3 at 0.0351 0.8372 0.5000
Volume 544.6 Å³ per formula unit, formation energy -2886 kcal/mol

---

### Ca10Si3S3Cl2O24
Space group Pm (No. 6), 42 atoms in the conventional cell
Cell: a = 9.625 Å, b = 6.733 Å, c = 9.679 Å, β = 119.28 °
Ca ×1 at 0.0259 0.5000 0.2591
Ca ×1 at 0.2684 0.5000 0.0289
Ca ×2 at 0.6588 0.7544 0.3129
Ca ×1 at 0.2587 0.0000 0.2436
Ca ×1 at 0.7348 0.5000 0.7426
Ca ×2 at 0.3263 0.2402 0.6485
Ca ×1 at 0.7720 0.0000 0.0351
Ca ×1 at 0.0214 0.0000 0.7305
Si ×1 at 0.4056 0.0000 0.0267
Si ×1 at 0.9606 0.0000 0.3785
Si ×1 at 0.3862 0.5000 0.4156
S ×1 at 0.6294 0.0000 0.5956
S ×1 at 0.0331 0.5000 0.6259
S ×1 at 0.5811 0.5000 0.9581
Cl ×2 at 0.9926 0.7473 0.9865
O ×2 at 0.9069 0.8035 0.2646
O ×1 at 0.5993 0.0000 0.1209
O ×1 at 0.6357 0.5000 0.1284
O ×2 at 0.3583 0.1920 0.0973
O ×1 at 0.8523 0.0000 0.4667
O ×1 at 0.8600 0.5000 0.5219
O ×1 at 0.5164 0.5000 0.3554
O ×1 at 0.5395 0.0000 0.4208
O ×2 at 0.2686 0.6932 0.3599
O ×2 at 0.7310 0.1769 0.6504
O ×1 at 0.4713 0.5000 0.6098
O ×1 at 0.5183 0.0000 0.6598
O ×1 at 0.1458 0.0000 0.5125
O ×1 at 0.1192 0.5000 0.5344
O ×2 at 0.6393 0.6770 0.9127
O ×1 at 0.3244 0.0000 0.8351
O ×1 at 0.4043 0.5000 0.8694
O ×2 at 0.0862 0.6745 0.7296
Volume 547.1 Å³ per formula unit, formation energy -2889 kcal/mol

---

### Ca10Si5Cl2O20
Space group C2/c (No. 15), 148 atoms in the conventional cell
Cell: a = 7.627 Å, b = 18.605 Å, c = 15.436 Å, β = 103.69 °
Ca ×8 at 0.7583 0.8979 0.7491
Ca ×8 at 0.5722 0.9469 0.3821
Ca ×8 at 0.4227 0.5411 0.5949
Ca ×8 at 0.1765 0.7285 0.5986
Ca ×8 at 0.6690 0.7388 0.6041
Si ×8 at 0.6319 0.6177 0.4383
Si ×8 at 0.0561 0.6147 0.4358
Si ×4 at 0.0000 0.7227 0.7500
Cl ×8 at 0.2372 0.9511 0.2546
O ×8 at 0.6668 0.8714 0.5847
O ×8 at 0.0767 0.5724 0.3477
O ×8 at 0.1273 0.6961 0.4450
O ×8 at 0.0530 0.6749 0.8415
O ×8 at 0.1234 0.5700 0.5268
O ×8 at 0.6487 0.5609 0.5194
O ×8 at 0.0219 0.9212 0.8486
O ×8 at 0.8223 0.7723 0.7530
O ×8 at 0.0777 0.8022 0.9593
O ×8 at 0.4486 0.6618 0.6309
Volume 532.1 Å³ per formula unit, formation energy -2765 kcal/mol

---

### Ca11Si4ClO18
Space group I4/mmm (No. 139), 68 atoms in the conventional cell
Cell: a = 10.436 Å, c = 8.827 Å
Ca ×16 at 0.2564 0.0000 0.2938
Ca ×4 at 0.0000 0.5000 0.5000
Ca ×2 at 0.0000 0.0000 0.0000
Si ×8 at 0.7884 0.7884 0.0000
Cl ×2 at 0.5000 0.5000 0.0000
O ×16 at 0.8655 0.6833 0.5000
O ×16 at 0.6451 0.6451 0.6489
O ×4 at 0.0000 0.5000 0.7500
Volume 480.7 Å³ per formula unit, formation energy -2591 kcal/mol